Relaxed crystal structures (computed, from a machine-learned potential, ±6 kJ/mol per atom)

### C4H6F6N5Si
Space group P2_1/c (No. 14), 88 atoms in the conventional cell
Cell: a = 6.213 Å, b = 12.362 Å, c = 10.891 Å, β = 94.54 °
Si ×4 at 0.5250 0.8750 0.2205; neighbours 6 F at 1.66–1.72 Å
H ×4 at 0.1064 0.0557 0.9002; neighbours 1 N at 1.04 Å
H ×4 at 0.6401 0.9048 0.9596; neighbours 1 N at 1.02 Å
H ×4 at 0.6716 0.8154 0.8404; neighbours 1 N at 1.02 Å
H ×4 at 0.1697 0.9161 0.7621; neighbours 1 N at 1.03 Å
H ×4 at 0.6589 0.8792 0.5176; neighbours 1 N at 1.03 Å
H ×4 at 0.5994 0.9318 0.6614; neighbours 1 N at 1.02 Å
C ×4 at 0.9080 0.9269 0.8658; neighbours 3 N at 1.30–1.39 Å
C ×4 at 0.9070 0.8858 0.6464; neighbours 3 N at 1.28–1.41 Å
C ×4 at 0.2454 0.8716 0.5208; neighbours 1 N at 1.34 Å, 1 C at 1.51 Å
C ×4 at 0.1095 0.7742 0.4827; neighbours 1 N at 1.34 Å, 1 C at 1.51 Å
N ×4 at 0.0257 0.9930 0.9401; neighbours 1 H at 1.04 Å, 1 C at 1.33 Å, 1 N at 1.38 Å
N ×4 at 0.7305 0.8796 0.8907; neighbours 2 H at 1.02 Å, 1 C at 1.30 Å
N ×4 at 0.0052 0.9046 0.7584; neighbours 1 H at 1.03 Å, 2 C at 1.34–1.39 Å
N ×4 at 0.7098 0.8995 0.6070; neighbours 2 H at 1.02 Å, 1 C at 1.28 Å
N ×4 at 0.0532 0.8497 0.5626; neighbours 3 C at 1.34–1.41 Å
F ×4 at 0.4446 0.9021 0.0729; neighbours 1 Si at 1.68 Å
F ×4 at 0.4574 0.7448 0.2058; neighbours 1 Si at 1.67 Å
F ×4 at 0.6264 0.8495 0.3671; neighbours 1 Si at 1.70 Å
F ×4 at 0.6004 0.0080 0.2419; neighbours 1 Si at 1.72 Å
F ×4 at 0.7765 0.8482 0.1741; neighbours 1 Si at 1.71 Å
F ×4 at 0.2834 0.9068 0.2646; neighbours 1 Si at 1.66 Å
Volume 208.5 Å³ per formula unit, formation energy -1747 kJ/mol

---

### C4H12F6N10Si
Space group P-1 (No. 2), 33 atoms in the conventional cell
Cell: a = 6.116 Å, b = 7.421 Å, c = 7.448 Å, α = 98.77 °, β = 107.16 °, γ = 109.96 °
Si ×1 at 0.0000 0.5000 0.0000; neighbours 6 F at 1.68–1.69 Å
H ×2 at 0.5144 0.4358 0.6708; neighbours 1 N at 1.01 Å
H ×2 at 0.3107 0.4927 0.7581; neighbours 1 N at 1.01 Å
H ×2 at 0.4151 0.8805 0.1291; neighbours 1 N at 1.01 Å
H ×2 at 0.4123 0.0746 0.2932; neighbours 1 N at 1.02 Å
H ×2 at 0.8489 0.3283 0.5544; neighbours 1 N at 1.02 Å
H ×2 at 0.8705 0.9039 0.1468; neighbours 1 N at 1.01 Å
C ×2 at 0.1493 0.2804 0.4981; neighbours 3 N at 1.31–1.37 Å
C ×2 at 0.7574 0.0916 0.3078; neighbours 3 N at 1.32–1.35 Å
N ×2 at 0.1613 0.1450 0.3712; neighbours 1 C at 1.31 Å, 1 N at 1.39 Å
N ×2 at 0.3425 0.4373 0.6399; neighbours 2 H at 1.01 Å, 1 C at 1.35 Å
N ×2 at 0.5096 0.0155 0.2311; neighbours 2 H at 1.01 Å, 1 C at 1.32 Å
N ×2 at 0.9053 0.2530 0.4638; neighbours 1 H at 1.02 Å, 2 C at 1.35–1.37 Å
N ×2 at 0.9112 0.0297 0.2495; neighbours 1 H at 1.01 Å, 1 C at 1.33 Å, 1 N at 1.39 Å
F ×2 at 0.8375 0.4579 0.7590; neighbours 1 Si at 1.69 Å
F ×2 at 0.9586 0.7111 0.0532; neighbours 1 Si at 1.68 Å
F ×2 at 0.2685 0.6293 0.9718; neighbours 1 Si at 1.69 Å
Volume 291.3 Å³ per formula unit, formation energy -2622 kJ/mol

---

### UH54Si6C18N3F
Space group P2_1/c (No. 14), 332 atoms in the conventional cell
Cell: a = 8.537 Å, b = 18.086 Å, c = 20.941 Å, β = 97.37 °
U: neighbours 1 F at 2.07 Å, 3 N at 2.25 Å, 2 C at 3.23 Å
Si: neighbours 1 N at 1.72–1.74 Å, 3 C at 1.86–1.88 Å
H: neighbours 1 C at 1.09 Å
C: neighbours 3 H at 1.09 Å, 1 Si at 1.86–1.88 Å, 0 to 1 U at 3.23 Å
N: neighbours 2 Si at 1.72–1.74 Å, 1 U at 2.25 Å
F: neighbours 1 U at 2.07 Å
Volume 801.6 Å³ per formula unit, formation energy -2654 kJ/mol